Relaxed crystal structures (calculated, ±0.03 eV/atom)

### Na3SbO4
Space group P2/c (No. 13), 16 atoms in the conventional cell
Cell: a = 5.754 Å, b = 6.547 Å, c = 5.394 Å, β = 109.40 °
Na ×2 at 0.5000 0.3854 0.7500
Na ×2 at 0.0000 0.3982 0.2500
Na ×2 at 0.0000 0.1247 0.7500
Sb ×2 at 0.5000 0.8688 0.7500
O ×4 at 0.7275 0.6677 0.9585
O ×4 at 0.6951 0.9040 0.4987
Volume 95.8 Å³ per formula unit, formation energy -1.915 eV/atom

### LiAg8Si2O8
Space group P2 (No. 3), 19 atoms in the conventional cell
Cell: a = 5.968 Å, b = 5.499 Å, c = 8.292 Å, β = 90.81 °
Li ×1 at 0.0000 0.2901 0.0000
Si ×1 at 0.0000 0.7481 0.5000
Si ×1 at 0.5000 0.2547 0.0000
Ag ×2 at 0.1712 0.2525 0.6767
Ag ×2 at 0.6582 0.7495 0.2187
Ag ×2 at 0.8126 0.7479 0.8758
Ag ×2 at 0.6687 0.3278 0.6563
O ×2 at 0.7248 0.4197 0.0376
O ×2 at 0.9800 0.9132 0.6632
O ×2 at 0.4473 0.0878 0.1591
O ×2 at 0.7731 0.5802 0.4797
Volume 272.1 Å³ per formula unit, formation energy -1.136 eV/atom

### Na3OsO5
Space group P3_121 (No. 152), 27 atoms in the conventional cell
Cell: a = 5.495 Å, c = 13.392 Å
Na ×6 at 0.9073 0.2901 0.4142
Na ×3 at 0.7275 0.7275 0.0000
Os ×3 at 0.3893 0.0000 0.8333
O ×6 at 0.4947 0.8338 0.4361
O ×3 at 0.0000 0.7088 0.1667
O ×6 at 0.8370 0.1633 0.0588
Volume 116.7 Å³ per formula unit, formation energy -1.480 eV/atom

### MgMn6O10F2
Space group P-1 (No. 2), 19 atoms in the conventional cell
Cell: a = 5.552 Å, b = 5.693 Å, c = 7.436 Å, α = 106.73 °, β = 99.07 °, γ = 112.31 °
Mg ×1 at 0.5000 0.0000 0.0000
Mn ×2 at 0.1379 0.0525 0.2037
Mn ×2 at 0.8449 0.5131 0.3427
Mn ×1 at 0.5000 0.0000 0.5000
Mn ×1 at 0.5000 0.5000 0.0000
O ×2 at 0.5256 0.1641 0.3045
O ×2 at 0.8776 0.1545 0.6356
O ×2 at 0.0768 0.3654 0.3805
O ×2 at 0.7581 0.3825 0.0720
O ×2 at 0.7804 0.8517 0.0197
F ×2 at 0.4144 0.3344 0.6855
Volume 198.5 Å³ per formula unit, formation energy -2.160 eV/atom